Mixtures of solids and their lowest-energy products at 0 K (calculated, machine-learned potential)

DyF3 + Ir: no products of lower energy found
MnF4 + TlF3: no products of lower energy found
MgCl2 + Pb: no products of lower energy found
8 SnS2 + 16 Cu ⟶ 2 Cu3Sn + SnS + 5 Cu2SnS3   -77 ± 30 kcal/mol
16 PaCl5 + 20 Zr ⟶ Pa + 15 PaCl4 + 20 ZrCl   -682 ± 18 kcal/mol
FeF2 + Pd: no products of lower energy found
PbO + WO3 ⟶ PbWO4   -16 ± 2 kcal/mol
WTe2 + 2 Cd ⟶ W + 2 CdTe   -38 ± 4 kcal/mol
2 FeCl2 + 3 PCl5 ⟶ PCl3 + 2 FePCl8   -25 ± 4 kcal/mol
CoF3 + Ga ⟶ Co + GaF3   -83 ± 2 kcal/mol

6 As2O3 + 18 Cd = 5 CdAs2 + 10 CdO + Cd3As2O8
Formation energies (eV): As2O3 -6.8961; Cd 0.0000; CdAs2 -0.3256; CdO -2.6617; Cd3As2O8 -20.0733.
ΔE = 5×(-0.3256) + 10×(-2.6617) + 1×(-20.0733) − 6×(-6.8961) − 18×(0.0000) ≈ -6.94 ± 0.8 eV

EuSe + Hg: no products of lower energy found

3 CoBr2 + 2 Ho = 3 Co + 2 HoBr3
Formation energies (eV): CoBr2 -2.1004; Ho 0.0000; Co 0.0000; HoBr3 -8.1477.
ΔE = 3×(0.0000) + 2×(-8.1477) − 3×(-2.1004) − 2×(0.0000) ≈ -9.99 ± 0.2 eV

HgBr2 + 2 Cs -> Hg + 2 CsBr   -637 ± 10 kJ/mol
CaI2 + GaI3: no products of lower energy found
3 TaF5 + 5 Tb -> 3 Ta + 5 TbF3   -2721 ± 40 kJ/mol
5 WO3 + 6 V -> 2 W + 3 V2O3 + 3 WO2   -1229 ± 50 kJ/mol
AsI3 + PtI4: no products of lower energy found
3 XeF6 + 2 RuF4 -> XeF4 + 2 XeRuF11   -284 ± 20 kJ/mol
CeS2 + Rh2S3: no products of lower energy found
PdBr2 + SiBr4: no products of lower energy found